Polymorphs of Cs2O2 (calculated, ±0.6 kcal/mol)

A) I4/mmm, 114.5 Å³ per formula unit, relative energy 39.4 kcal/mol
   Cs: 6 O at 2.81–3.19 Å
   O: 6 Cs at 2.81–3.19 Å

B) Immm, 101.5 Å³ per formula unit, relative energy 0.0 kcal/mol
   Cs: 6 O at 2.92–3.07 Å
   O: 1 O at 1.52 Å, 6 Cs at 2.92–3.07 Å

Reaction energies between solids at 0 K

Cs2O + ZnBr2 -> 2 CsBr + ZnO   −118 ± 2 kcal/mol
MgI2 + CaO -> MgO + CaI2   −33 ± 1.9 kcal/mol
Ga2Se3 + 2 LuCl3 -> 2 GaCl3 + Lu2Se3   47 ± 9 kcal/mol
2 BaSe + ZrS2 -> 2 BaS + ZrSe2   10 ± 5 kcal/mol

Crystal structures (±0.03 eV/atom)

Cs2Pb2O3
Space group I2_13 (No. 199), 28 atoms in the conventional cell
Cell: a = 8.953 Å
Cs ×8 at 0.5057 0.4943 0.9943; neighbours 6 O at 3.11–3.16 Å
Pb ×8 at 0.2404 0.7596 0.2596; neighbours 3 O at 2.16 Å
O ×12 at 0.5000 0.2500 0.7400; neighbours 2 Pb at 2.16 Å, 4 Cs at 3.11–3.16 Å
Volume 179.4 Å³ per formula unit, formation energy -1.368 eV/atom
Same arrangement of atoms: K2Sn2O3, K2Ge2O3, Rb2Pb2O3, K2Pb2O3

CsPdO3
Space group Pm-3m (No. 221), 5 atoms in the conventional cell
Cell: a = 4.121 Å
Cs ×1 at 0.5000 0.5000 0.5000; neighbours 12 O at 2.91 Å
Pd ×1 at 0.0000 0.0000 0.0000; neighbours 6 O at 2.06 Å
O ×3 at 0.0000 0.0000 0.5000; neighbours 2 Pd at 2.06 Å, 4 Cs at 2.91 Å
Volume 70.0 Å³ per formula unit, formation energy -0.297 eV/atom
Same arrangement of atoms: AgSmO3, Ba3SbN, KAlH3, TlUO3

CsPrO3
Space group Pm-3m (No. 221), 5 atoms in the conventional cell
Cell: a = 4.364 Å
Cs ×1 at 0.5000 0.5000 0.5000; neighbours 12 O at 3.09 Å
Pr ×1 at 0.0000 0.0000 0.0000; neighbours 6 O at 2.18 Å
O ×3 at 0.0000 0.0000 0.5000; neighbours 2 Pr at 2.18 Å, 4 Cs at 3.09 Å
Volume 83.1 Å³ per formula unit, formation energy -2.319 eV/atom
Same arrangement of atoms: RbCaBr3, LiErO3, CeTaO3, CuGdO3

Reaction energies between solids at 0 K

Cs2O + SrCl2 ⟶ 2 CsCl + SrO   -304 ± 10 kJ/mol
Ca3N2 + 2 LuF3 ⟶ 3 CaF2 + 2 LuN   -698 ± 40 kJ/mol
3 CaF2 + Ga2S3 ⟶ 3 CaS + 2 GaF3   421 ± 30 kJ/mol
Be3N2 + La2O3 ⟶ 3 BeO + 2 LaN   16 ± 30 kJ/mol
3 K2Se + Sc2Te3 ⟶ 3 K2Te + Sc2Se3   -177 ± 40 kJ/mol
CaI2 + CdF2 ⟶ CaF2 + CdI2   -195 ± 4 kJ/mol
CaSe + ZnI2 ⟶ CaI2 + ZnSe   -52 ± 14 kJ/mol
2 CsF + CdI2 ⟶ 2 CsI + CdF2   -86 ± 5 kJ/mol
2 Li3N + Gd2O3 ⟶ 3 Li2O + 2 GdN   -303 ± 40 kJ/mol
3 MgO + 2 ScCl3 ⟶ 3 MgCl2 + Sc2O3   -140 ± 20 kJ/mol

Polymorphs of Cs2O (±0.5 kcal/mol)

a) Pnnm, 93.1 Å³ per formula unit, energy above the lowest 3.2 kcal/mol; a = 5.958 Å, b = 7.109 Å, c = 4.395 Å
   Cs (0.428, 0.748, 0.000): 4 O at 2.85–3.85 Å
   O (0.500, 0.500, 0.500): 8 Cs at 2.85–3.85 Å
b) R-3m, 94.9 Å³ per formula unit, energy above the lowest 0.0 kcal/mol; a = 4.169 Å, c = 18.923 Å
   Cs (0.000, 0.000, 0.255): 3 O at 2.83 Å
   O (0.667, 0.333, 0.333): 6 Cs at 2.83 Å
c) Pnma, 86.3 Å³ per formula unit, energy above the lowest 2.4 kcal/mol; a = 7.064 Å, b = 5.190 Å, c = 9.413 Å
   Cs (0.008, 0.250, 0.644): 5 O at 2.72–4.04 Å
   Cs (0.114, 0.250, 0.106): 4 O at 2.79–3.43 Å
   O (0.280, 0.750, 0.902): 9 Cs at 2.72–4.04 Å

CsGO2, G = La, Nd, Sm, Gd, Dy, Ho, Er and Tm, space group P6_3/mmc (No. 194) (±0.03 eV per atom)

| compound | a (Å) | c (Å) | volume per formula unit (Å³) | G–O distance (Å) | energy of formation (eV per formula unit) |
| --- | --- | --- | --- | --- | --- |
| CsLaO2 | 3.748 | 13.660 | 83.1 | 2.46 | -11.43 |
| CsNdO2 | 3.652 | 13.598 | 78.5 | 2.40 | -11.54 |
| CsSmO2 | 3.608 | 13.562 | 76.5 | 2.37 | -11.59 |
| CsGdO2 | 3.571 | 13.582 | 75.0 | 2.35 | -11.66 |
| CsDyO2 | 3.529 | 13.541 | 73.0 | 2.32 | -11.84 |
| CsHoO2 | 3.511 | 13.548 | 72.3 | 2.31 | -11.90 |
| CsErO2 | 3.497 | 13.539 | 71.7 | 2.30 | -11.96 |
| CsTmO2 | 3.483 | 13.511 | 71.0 | 2.29 | -11.97 |

Lowest-energy products of mixtures of solids, 0 K

3 Cs2O + Rh2O3 -> 2 Rh + 3 Cs2O2
Formation energies (eV): Cs2O -3.516; Rh2O3 -4.285; Rh 0.000; Cs2O2 -4.960.
ΔE = 2×(0.000) + 3×(-4.960) − 3×(-3.516) − 1×(-4.285) ≈ -0.05 ± 0.3 eV

Sm2O3 + 2 Er -> 2 Sm + Er2O3
Formation energies (eV): Sm2O3 -18.84; Er 0.00; Sm 0.00; Er2O3 -19.69.
ΔE = 2×(0.00) + 1×(-19.69) − 1×(-18.84) − 2×(0.00) = -0.85 ± 0.14 eV

2 CrBr3 + 3 Sr -> 2 Cr + 3 SrBr2
Formation energies (eV): CrBr3 -4.022; Sr 0.000; Cr 0.000; SrBr2 -7.359.
ΔE = 2×(0.000) + 3×(-7.359) − 2×(-4.022) − 3×(0.000) ≈ -14.03 ± 0.2 eV

2 RuF4 + 3 NaF -> RuF5 + Na3RuF6
Formation energies (eV): RuF4 -8.230; NaF -5.973; RuF5 -9.496; Na3RuF6 -25.139.
ΔE = 1×(-9.496) + 1×(-25.139) − 2×(-8.230) − 3×(-5.973) ≈ -0.26 ± 0.12 eV

Cs2O + PuO2: no products of lower energy found
YbCl3 + Ru: no products of lower energy found